Relaxed crystal structure (calculated, ±0.03 eV per atom)

### Fe2SiO4
Space group P3m1 (No. 156), 42 atoms in the conventional cell
Cell: a = 5.739 Å, c = 14.618 Å
Fe ×1 at 0.3333 0.6667 0.9292; neighbours 4 O at 1.94–1.96 Å
Fe ×3 at 0.8335 0.1665 0.7918; neighbours 6 O at 1.95–2.21 Å
Fe ×1 at 0.0000 0.0000 0.5885; neighbours 4 O at 1.94–1.97 Å
Fe ×3 at 0.5004 0.4996 0.4532; neighbours 6 O at 2.08–2.14 Å
Fe ×3 at 0.1645 0.8355 0.1301; neighbours 6 O at 1.95–2.22 Å
Fe ×1 at 0.3333 0.6667 0.2898; neighbours 6 O at 2.10–2.15 Å
Si ×1 at 0.6667 0.3333 0.9934; neighbours 4 O at 1.66–1.70 Å
Si ×1 at 0.3333 0.6667 0.6565; neighbours 4 O at 1.62–1.72 Å
Si ×1 at 0.0000 0.0000 0.9471; neighbours 6 O at 1.69–2.08 Å
Si ×1 at 0.0000 0.0000 0.3331; neighbours 4 O at 1.64–1.66 Å
Si ×1 at 0.6667 0.3333 0.2518; neighbours 4 O at 1.63 Å
Si ×1 at 0.6667 0.3333 0.6093; neighbours 6 O at 1.69–2.08 Å
O ×3 at 0.1458 0.2916 0.8875; neighbours 1 Si at 1.69 Å, 3 Fe at 1.96–2.10 Å
O ×1 at 0.0000 0.0000 0.7210; neighbours 4 Fe at 1.94–1.95 Å
O ×3 at 0.8113 0.6225 0.5479; neighbours 1 Si at 1.69 Å, 3 Fe at 1.97–2.08 Å
O ×3 at 0.4977 0.5023 0.6928; neighbours 2 Si at 1.72–2.08 Å, 2 Fe at 2.21 Å
O ×1 at 0.6667 0.3333 0.8801; neighbours 1 Si at 1.66 Å, 3 Fe at 2.10 Å
O ×1 at 0.6667 0.3333 0.3635; neighbours 1 Si at 1.63 Å, 3 Fe at 2.11 Å
O ×3 at 0.1545 0.8455 0.3721; neighbours 1 Si at 1.64 Å, 3 Fe at 2.09–2.15 Å
O ×3 at 0.5121 0.0243 0.2138; neighbours 1 Si at 1.63 Å, 3 Fe at 2.10–2.12 Å
O ×1 at 0.3333 0.6667 0.5456; neighbours 1 Si at 1.62 Å, 3 Fe at 2.14 Å
O ×1 at 0.3333 0.6667 0.0620; neighbours 4 Fe at 1.94 Å
O ×3 at 0.8296 0.1704 0.0298; neighbours 2 Si at 1.70–2.08 Å, 2 Fe at 2.22 Å
O ×1 at 0.0000 0.0000 0.2196; neighbours 1 Si at 1.66 Å, 3 Fe at 2.09 Å
Volume 69.5 Å³ per formula unit, formation energy −14.45 eV per formula unit

---

Relaxed crystal structures (±0.7 kcal/mol per atom)

NaNS2O4F2
Space group P2_1/c (No. 14), 40 atoms in the conventional cell
Cell: a = 7.297 Å, b = 9.037 Å, c = 8.800 Å, β = 106.13 °
Na ×4 at 0.2524 0.4879 0.9357; neighbours 6 O at 2.28–2.86 Å, 1 N at 2.59 Å
S ×4 at 0.1234 0.7236 0.6065; neighbours 2 O at 1.42 Å, 1 F at 1.55 Å, 1 N at 1.57 Å
S ×4 at 0.5163 0.7230 0.7314; neighbours 2 O at 1.42 Å, 1 F at 1.56 Å, 1 N at 1.57 Å
N ×4 at 0.3246 0.7992 0.6401; neighbours 2 S at 1.57 Å, 1 Na at 2.59 Å
O ×4 at 0.0934 0.6318 0.7281; neighbours 1 S at 1.42 Å, 1 Na at 2.28 Å
O ×4 at 0.5083 0.6384 0.8667; neighbours 1 S at 1.43 Å, 2 Na at 2.38–2.52 Å
O ×4 at 0.9862 0.8338 0.5391; neighbours 1 S at 1.42 Å, 2 Na at 2.29–2.86 Å
O ×4 at 0.6667 0.8263 0.7482; neighbours 1 S at 1.42 Å, 1 Na at 2.37 Å
F ×4 at 0.1219 0.6162 0.4684; neighbours 1 S at 1.55 Å
F ×4 at 0.5482 0.6047 0.6130; neighbours 1 S at 1.56 Å
Volume 139.4 Å³ per formula unit, formation energy -340 kcal/mol

Fe3S
Space group P6_3/mmc (No. 194), 8 atoms in the conventional cell
Cell: a = 5.160 Å, c = 4.236 Å
Fe ×6 at 0.3220 0.1610 0.7500; neighbours 8 Fe at 2.49–2.67 Å, 4 S at 2.58–2.62 Å
S ×2 at 0.6667 0.3333 0.2500; neighbours 12 Fe at 2.58–2.62 Å
Volume 48.8 Å³ per formula unit, formation energy 9 kcal/mol

Eu2BrO2
Space group C2/m (No. 12), 20 atoms in the conventional cell
Cell: a = 12.510 Å, b = 4.002 Å, c = 9.490 Å, β = 121.51 °
Eu ×4 at 0.1551 0.5000 0.0467; neighbours 5 O at 2.25–2.33 Å, 2 Br at 3.32 Å
Eu ×4 at 0.9527 0.0000 0.6857; neighbours 3 O at 2.38 Å, 5 Br at 3.27–3.63 Å
Br ×4 at 0.3284 0.0000 0.3665; neighbours 7 Eu at 3.27–3.63 Å
O ×4 at 0.8479 0.0000 0.0651; neighbours 4 Eu at 2.26–2.38 Å
O ×4 at 0.9518 0.5000 0.8221; neighbours 4 Eu at 2.25–2.39 Å
Volume 101.3 Å³ per formula unit, formation energy -358 kcal/mol